# Relaxed crystal structures (computed, ±0.03 eV per atom)

Ca3SiO4F
Space group P2_1/c (No. 14), 36 atoms in the conventional cell
Cell: a = 7.233 Å, b = 5.490 Å, c = 14.094 Å, β = 119.36 °
Ca ×4 at 0.6541 0.7547 0.4188; neighbours 4 O at 2.31–2.52 Å, 2 F at 2.35–2.63 Å
Ca ×4 at 0.6585 0.7548 0.1576; neighbours 4 O at 2.35–2.53 Å, 2 F at 2.44–2.61 Å
Ca ×4 at 0.1798 0.7214 0.6688; neighbours 4 O at 2.21–2.31 Å, 2 F at 2.44–2.46 Å
Si ×4 at 0.8397 0.2186 0.5862; neighbours 4 O at 1.65–1.68 Å
O ×4 at 0.2692 0.6720 0.3432; neighbours 1 Si at 1.66 Å, 3 Ca at 2.29–2.49 Å
O ×4 at 0.9074 0.8133 0.8467; neighbours 1 Si at 1.68 Å, 3 Ca at 2.31–2.52 Å
O ×4 at 0.8734 0.9178 0.5888; neighbours 1 Si at 1.67 Å, 3 Ca at 2.21–2.39 Å
O ×4 at 0.2685 0.8445 0.0360; neighbours 1 Si at 1.65 Å, 3 Ca at 2.29–2.53 Å
F ×4 at 0.4857 0.5081 0.2357; neighbours 6 Ca at 2.35–2.63 Å
Volume 122.0 Å³ per formula unit, formation energy -29.07 eV per formula unit

Ca3Ta4O12F2
Space group P4_332 (No. 212), 84 atoms in the conventional cell
Cell: a = 10.400 Å
Ca ×12 at 0.3846 0.3750 0.6346; neighbours 2 F at 2.21 Å, 6 O at 2.47–2.69 Å
Ta ×12 at 0.8760 0.3740 0.6250; neighbours 6 O at 1.95–2.00 Å
Ta ×4 at 0.1250 0.1250 0.1250; neighbours 6 O at 1.97 Å
O ×24 at 0.2422 0.2598 0.0623; neighbours 2 Ta at 1.95–1.97 Å, 1 Ca at 2.47 Å
O ×24 at 0.3024 0.5021 0.0049; neighbours 2 Ta at 1.97–2.00 Å, 2 Ca at 2.64–2.69 Å
F ×8 at 0.9895 0.0105 0.5105; neighbours 3 Ca at 2.21 Å
Volume 281.2 Å³ per formula unit, formation energy -71.88 eV per formula unit

---

# Relaxed crystal structures (±3 kJ/mol per atom)

CaV8O8F8
Space group P1 (No. 1), 25 atoms in the conventional cell
Cell: a = 4.850 Å, b = 5.598 Å, c = 10.490 Å, α = 95.52 °, β = 92.08 °, γ = 93.43 °
Ca ×1 at 0.9962 0.3324 0.1151; neighbours 3 O at 2.15–2.21 Å, 3 F at 2.17–2.40 Å
V ×1 at 0.4950 0.7488 0.7283; neighbours 3 O at 1.92–1.98 Å, 3 F at 2.02–2.07 Å, 1 V at 2.87 Å
V ×1 at 0.5064 0.4911 0.9885; neighbours 2 F at 2.03–2.11 Å, 4 O at 2.11–2.36 Å
V ×1 at 0.5130 0.2737 0.2817; neighbours 3 O at 1.84–1.94 Å, 3 F at 2.00–2.37 Å
V ×1 at 0.4901 0.0113 0.5065; neighbours 4 O at 1.93–2.07 Å, 2 F at 2.13 Å, 1 V at 2.87 Å
V ×1 at 0.9893 0.2619 0.7564; neighbours 3 O at 1.85–2.01 Å, 3 F at 2.04–2.14 Å
V ×1 at 0.9999 0.7841 0.2557; neighbours 3 O at 1.89–2.11 Å, 3 F at 1.97–2.10 Å
V ×1 at 0.9944 0.5169 0.5043; neighbours 2 O at 1.86–1.92 Å, 4 F at 2.03–2.09 Å
V ×1 at 0.0672 0.9194 0.9616; neighbours 2 O at 1.96–2.28 Å, 3 F at 1.99–2.16 Å
O ×1 at 0.8463 0.2529 0.9173; neighbours 3 V at 1.85–2.28 Å, 1 Ca at 2.17 Å
O ×1 at 0.6673 0.5351 0.1924; neighbours 3 V at 1.94–2.24 Å, 1 Ca at 2.15 Å
O ×1 at 0.6874 0.2991 0.4416; neighbours 3 V at 1.84–2.01 Å
O ×1 at 0.7000 0.0251 0.6668; neighbours 3 V at 1.93–2.01 Å
O ×1 at 0.2932 0.7300 0.5602; neighbours 3 V at 1.86–1.98 Å
O ×1 at 0.2823 0.0076 0.3307; neighbours 3 V at 1.89–2.07 Å
O ×1 at 0.2990 0.4987 0.8089; neighbours 3 V at 1.92–2.11 Å
O ×1 at 0.1568 0.7035 0.0915; neighbours 3 V at 1.93–2.36 Å, 1 Ca at 2.21 Å
F ×1 at 0.8002 0.7891 0.4273; neighbours 3 V at 2.05–2.15 Å
F ×1 at 0.8033 0.5390 0.6742; neighbours 3 V at 2.02–2.08 Å
F ×1 at 0.7781 0.0450 0.2051; neighbours 2 V at 1.97–2.00 Å, 1 Ca at 2.18 Å
F ×1 at 0.6938 0.7699 0.9070; neighbours 3 V at 1.99–2.07 Å
F ×1 at 0.3746 0.1681 0.0633; neighbours 3 V at 2.11–2.37 Å, 1 Ca at 2.17 Å
F ×1 at 0.1733 0.4860 0.3260; neighbours 3 V at 2.09–2.13 Å, 1 Ca at 2.40 Å
F ×1 at 0.2261 0.9871 0.7952; neighbours 3 V at 1.99–2.04 Å
F ×1 at 0.1810 0.2407 0.5756; neighbours 3 V at 2.03–2.14 Å
Volume 282.7 Å³ per formula unit, formation energy -6376 kJ/mol

---

CaV6O11F
Space group P1 (No. 1), 19 atoms in the conventional cell
Cell: a = 4.793 Å, b = 5.081 Å, c = 10.102 Å, α = 102.17 °, β = 90.20 °, γ = 101.61 °
Ca ×1 at 0.1658 0.7125 0.6732; neighbours 7 O at 2.20–3.02 Å, 1 F at 2.72 Å
V ×1 at 0.0617 0.8827 0.0551; neighbours 5 O at 1.63–2.00 Å, 1 V at 2.77 Å
V ×1 at 0.0537 0.0620 0.3331; neighbours 6 O at 1.90–2.12 Å, 1 V at 2.77 Å
V ×1 at 0.8612 0.1152 0.6207; neighbours 4 O at 1.85–1.98 Å, 1 F at 2.05 Å
V ×1 at 0.6164 0.3813 0.1598; neighbours 5 O at 1.89–2.14 Å, 1 V at 2.79 Å
V ×1 at 0.4123 0.4201 0.8908; neighbours 4 O at 1.71–1.94 Å, 1 F at 1.95 Å
V ×1 at 0.7004 0.5801 0.4398; neighbours 5 O at 1.78–2.04 Å, 1 V at 2.79 Å
O ×1 at 0.2252 0.8064 0.1796; neighbours 2 V at 1.63–2.09 Å
O ×1 at 0.0599 0.8820 0.4867; neighbours 3 V at 1.96–2.04 Å, 1 Ca at 2.32 Å
O ×1 at 0.2506 0.6921 0.8971; neighbours 2 V at 1.71–2.00 Å, 1 Ca at 2.32 Å
O ×1 at 0.3120 0.2158 0.0214; neighbours 3 V at 1.85–1.96 Å
O ×1 at 0.4108 0.3087 0.3397; neighbours 3 V at 1.87–2.14 Å
O ×1 at 0.1513 0.1683 0.7515; neighbours 2 V at 1.85–1.94 Å, 2 Ca at 2.30–3.02 Å
O ×1 at 0.7332 0.5867 0.0137; neighbours 3 V at 1.91–2.00 Å
O ×1 at 0.7222 0.7186 0.2910; neighbours 3 V at 1.78–2.08 Å
O ×1 at 0.6051 0.7731 0.6037; neighbours 2 V at 1.85–1.89 Å, 2 Ca at 2.20–2.87 Å
O ×1 at 0.8676 0.1455 0.1735; neighbours 3 V at 1.89–2.00 Å
O ×1 at 0.9080 0.3408 0.4913; neighbours 3 V at 1.87–2.12 Å, 1 Ca at 2.46 Å
F ×1 at 0.6883 0.4026 0.7499; neighbours 2 V at 1.95–2.05 Å, 1 Ca at 2.72 Å
Volume 235.3 Å³ per formula unit, formation energy -4576 kJ/mol

---

Ca5V3O12F
Space group P-1 (No. 2), 42 atoms in the conventional cell
Cell: a = 6.998 Å, b = 9.569 Å, c = 9.634 Å, α = 119.75 °, β = 91.09 °, γ = 90.56 °
Ca ×2 at 0.7626 0.7658 0.9946; neighbours 1 F at 2.32 Å, 7 O at 2.35–3.09 Å
Ca ×2 at 0.9975 0.3398 0.6966; neighbours 8 O at 2.34–2.76 Å
Ca ×2 at 0.2506 0.7603 0.7553; neighbours 1 F at 2.30 Å, 7 O at 2.34–2.99 Å
Ca ×2 at 0.5005 0.3402 0.6532; neighbours 8 O at 2.32–2.89 Å
Ca ×2 at 0.2627 0.9953 0.2436; neighbours 1 F at 2.30 Å, 6 O at 2.32–2.64 Å
V ×2 at 0.7624 0.9773 0.3671; neighbours 4 O at 1.69–1.72 Å
V ×2 at 0.2729 0.6025 0.9736; neighbours 4 O at 1.69–1.72 Å
V ×2 at 0.7592 0.6309 0.6050; neighbours 4 O at 1.69–1.73 Å
O ×2 at 0.7223 0.8766 0.4710; neighbours 1 V at 1.72 Å, 3 Ca at 2.36–2.76 Å
O ×2 at 0.9597 0.8950 0.2546; neighbours 1 V at 1.71 Å, 3 Ca at 2.34–2.54 Å
O ×2 at 0.2095 0.4705 0.5994; neighbours 1 V at 1.73 Å, 3 Ca at 2.41–2.57 Å
O ×2 at 0.5519 0.3300 0.0998; neighbours 1 V at 1.70 Å, 3 Ca at 2.36–2.89 Å
O ×2 at 0.2778 0.3951 0.8763; neighbours 1 V at 1.72 Å, 3 Ca at 2.43–2.52 Å
O ×2 at 0.2186 0.8191 0.5133; neighbours 1 V at 1.70 Å, 3 Ca at 2.34–2.66 Å
O ×2 at 0.4521 0.2733 0.3685; neighbours 1 V at 1.70 Å, 3 Ca at 2.36–2.64 Å
O ×2 at 0.4128 0.0579 0.7709; neighbours 1 V at 1.69 Å, 3 Ca at 2.32–2.99 Å
O ×2 at 0.2823 0.6969 0.1783; neighbours 1 V at 1.71 Å, 3 Ca at 2.36–2.61 Å
O ×2 at 0.2450 0.4864 0.3080; neighbours 1 V at 1.70 Å, 3 Ca at 2.32–2.71 Å
O ×2 at 0.9255 0.7791 0.7058; neighbours 1 V at 1.69 Å, 3 Ca at 2.34–3.09 Å
O ×2 at 0.0640 0.6487 0.9157; neighbours 1 V at 1.69 Å, 3 Ca at 2.35–2.67 Å
F ×2 at 0.2454 0.9902 0.0022; neighbours 3 Ca at 2.30–2.32 Å
Volume 279.9 Å³ per formula unit, formation energy -6380 kJ/mol

---

CaV6O11F
Space group Amm2 (No. 38), 38 atoms in the conventional cell
Cell: a = 8.475 Å, b = 6.211 Å, c = 8.276 Å
Ca ×2 at 0.5000 0.0000 0.3135; neighbours 6 O at 2.14–2.93 Å
V ×4 at 0.8255 0.0000 0.9964; neighbours 5 O at 1.67–2.09 Å, 1 F at 1.98 Å, 1 V at 2.77 Å
V ×2 at 0.5000 0.0000 0.9720; neighbours 6 O at 1.92–2.12 Å, 2 V at 2.77 Å
V ×4 at 0.6953 0.0000 0.5924; neighbours 5 O at 1.89–2.11 Å
V ×2 at 0.0000 0.0000 0.3900; neighbours 5 O at 1.77–1.94 Å
O ×4 at 0.6878 0.0000 0.1411; neighbours 2 V at 1.67–2.12 Å, 1 Ca at 2.14 Å
O ×2 at 0.0000 0.0000 0.1756; neighbours 3 V at 1.77–2.09 Å
O ×8 at 0.8392 0.8103 0.4755; neighbours 3 V at 1.94–1.95 Å
O ×4 at 0.5000 0.8011 0.5411; neighbours 3 V at 1.96–2.11 Å, 2 Ca at 2.25–2.93 Å
O ×4 at 0.6703 0.0000 0.8187; neighbours 3 V at 1.89–1.97 Å
F ×2 at 0.0000 0.0000 0.8372; neighbours 2 V at 1.98 Å
Volume 217.8 Å³ per formula unit, formation energy -4583 kJ/mol

---

CaV6O11F
Space group P1 (No. 1), 19 atoms in the conventional cell
Cell: a = 5.054 Å, b = 5.303 Å, c = 8.343 Å, α = 86.71 °, β = 87.70 °, γ = 74.82 °
Ca ×1 at 0.8422 0.5705 0.3767; neighbours 7 O at 2.11–2.95 Å, 1 F at 2.20 Å
V ×1 at 0.0257 0.0112 0.9796; neighbours 5 O at 1.76–2.14 Å, 1 F at 2.03 Å, 1 V at 2.57 Å
V ×1 at 0.0067 0.0018 0.6732; neighbours 6 O at 1.76–2.05 Å, 2 V at 2.57–2.83 Å
V ×1 at 0.0484 0.0067 0.3338; neighbours 5 O at 1.90–2.01 Å, 1 F at 2.05 Å, 1 V at 2.83 Å
V ×1 at 0.6033 0.5974 0.8352; neighbours 5 O at 1.77–1.95 Å
V ×1 at 0.4223 0.4001 0.1549; neighbours 5 O at 1.75–2.04 Å
V ×1 at 0.4154 0.3958 0.5372; neighbours 5 O at 1.90–2.22 Å
O ×1 at 0.1927 0.1480 0.8213; neighbours 2 V at 1.76–1.90 Å
O ×1 at 0.1770 0.1881 0.4908; neighbours 3 V at 1.90–2.05 Å, 1 Ca at 2.45 Å
O ×1 at 0.1913 0.2057 0.1523; neighbours 3 V at 1.75–2.14 Å, 1 Ca at 2.95 Å
O ×1 at 0.3300 0.6911 0.0057; neighbours 3 V at 1.90–1.98 Å
O ×1 at 0.3244 0.6877 0.6771; neighbours 3 V at 1.92–1.99 Å
O ×1 at 0.2964 0.6435 0.3388; neighbours 3 V at 2.00–2.06 Å, 2 Ca at 2.43–2.71 Å
O ×1 at 0.6979 0.3099 0.9940; neighbours 3 V at 1.88–1.97 Å
O ×1 at 0.7293 0.3474 0.6682; neighbours 3 V at 1.92–1.99 Å, 1 Ca at 2.75 Å
O ×1 at 0.6716 0.2531 0.3224; neighbours 3 V at 1.91–2.22 Å, 1 Ca at 2.16 Å
O ×1 at 0.8146 0.8152 0.8431; neighbours 3 V at 1.77–2.08 Å
O ×1 at 0.8481 0.8853 0.5195; neighbours 2 V at 1.76–1.99 Å, 1 Ca at 2.11 Å
F ×1 at 0.8626 0.8416 0.1690; neighbours 2 V at 2.03–2.05 Å, 1 Ca at 2.20 Å
Volume 215.4 Å³ per formula unit, formation energy -4604 kJ/mol

---

CaPdF4
Space group I4/mcm (No. 140), 24 atoms in the conventional cell
Cell: a = 5.494 Å, c = 10.515 Å
Ca ×4 at 0.5000 0.5000 0.2500; neighbours 8 F at 2.36 Å
Pd ×4 at 0.5000 0.0000 0.0000; neighbours 4 F at 1.98 Å
F ×16 at 0.3226 0.8226 0.1348; neighbours 1 Pd at 1.98 Å, 2 Ca at 2.36 Å
Volume 79.3 Å³ per formula unit, formation energy -1617 kJ/mol

---

CaPdF6
Space group R-3 (No. 148), 24 atoms in the conventional cell
Cell: a = 5.125 Å, c = 14.601 Å
Ca ×3 at 0.3333 0.6667 0.1667; neighbours 6 F at 2.26 Å
Pd ×3 at 0.6667 0.3333 0.3333; neighbours 6 F at 1.89 Å
F ×18 at 0.3030 0.2943 0.0760; neighbours 1 Pd at 1.89 Å, 1 Ca at 2.26 Å
Volume 110.7 Å³ per formula unit, formation energy -1843 kJ/mol

---

CaPdF4
Space group P2_1/c (No. 14), 12 atoms in the conventional cell
Cell: a = 5.422 Å, b = 5.440 Å, c = 5.444 Å, β = 92.31 °
Ca ×2 at 0.0000 0.5000 0.5000; neighbours 8 F at 2.23–2.97 Å
Pd ×2 at 0.5000 0.5000 0.0000; neighbours 6 F at 2.13–2.20 Å
F ×4 at 0.3301 0.8188 0.8097; neighbours 2 Pd at 2.19 Å, 2 Ca at 2.32–2.97 Å
F ×4 at 0.1701 0.1628 0.3476; neighbours 1 Pd at 2.13 Å, 2 Ca at 2.23–2.25 Å
Volume 80.2 Å³ per formula unit, formation energy -1576 kJ/mol